Crystal structures of KBaCeBiO6 (calculated, machine-learned potential, ±1.5 kcal/mol)

a) P4_2/nnm, 156.8 Å³ per formula unit, relative energy 0.0 kcal/mol; a = 8.560 Å, c = 8.560 Å; origin choice 2
   K (0.750, 0.750, 0.250): 12 O at 3.03–3.10 Å
   Ba (0.750, 0.250, 0.750): 12 O at 2.99 Å
   Ba (0.250, 0.750, 0.750): 12 O at 2.96–3.05 Å
   Ce (0.000, 0.500, 0.500): 6 O at 2.20 Å
   Bi (0.500, 0.000, 0.000): 6 O at 2.08 Å
   O (0.998, 0.498, 0.757): 1 Bi at 2.08 Å, 1 Ce at 2.20 Å, 2 Ba at 3.00–3.05 Å, 2 K at 3.03 Å
   O (0.009, 0.757, 0.503): 1 Bi at 2.08 Å, 1 Ce at 2.20 Å, 2 Ba at 2.96–2.99 Å, 2 K at 3.06–3.10 Å
b) F-43m, 156.5 Å³ per formula unit, relative energy 1.7 kcal/mol; a = 8.554 Å
   K (0.250, 0.750, 0.250): 12 O at 3.02 Å
   Ba (0.750, 0.750, 0.250): 12 O at 3.02 Å
   Ce (0.500, 0.500, 0.500): 6 O at 2.20 Å
   Bi (0.500, 0.500, 0.000): 6 O at 2.08 Å
   O (0.757, 0.500, 0.500): 1 Bi at 2.08 Å, 1 Ce at 2.20 Å, 2 K at 3.02 Å, 2 Ba at 3.02 Å

* * *

Crystal structures of KBaCr2P3O12 (±12 kJ/mol)

a) P2_1, 232.7 Å³ per formula unit, energy above the lowest 12.0 kJ/mol
   K: 12 to 15 O at 2.73–3.51 Å
   Ba: 14 to 15 O at 2.76–3.63 Å
   Cr: 6 O at 1.92–1.99 Å
   P: 4 O at 1.51–1.55 Å
   O: 1 P at 1.51–1.55 Å, 1 Cr at 1.92–1.99 Å, 0 to 3 Ba at 2.76–3.63 Å, 0 to 3 K at 2.73–3.51 Å
b) P2_13, 233.2 Å³ per formula unit, energy above the lowest 0.0 kJ/mol
   K: 12 O at 2.77–3.43 Å
   Ba: 15 O at 2.82–3.40 Å
   Cr: 6 O at 1.94–1.99 Å
   P: 4 O at 1.52–1.54 Å
   O: 1 P at 1.52–1.54 Å, 1 Cr at 1.94–1.99 Å, 1 to 2 Ba at 2.82–3.40 Å, 0 to 2 K at 2.77–3.43 Å